Relaxed crystal structures (calculated, ±0.05 eV per atom)

YbPd2Sn
Space group Fm-3m (No. 225), 16 atoms in the conventional cell
Cell: a = 6.632 Å
Yb ×4 at 0.0000 0.0000 0.0000
Sn ×4 at 0.0000 0.5000 0.0000
Pd ×8 at 0.7500 0.7500 0.2500
Volume 72.9 Å³ per formula unit, formation energy -3.36 eV per formula unit

ZrPd2Sn
Space group Fm-3m (No. 225), 16 atoms in the conventional cell
Cell: a = 6.528 Å
Zr ×4 at 0.0000 0.5000 0.5000
Sn ×4 at 0.5000 0.5000 0.5000
Pd ×8 at 0.2500 0.2500 0.2500
Volume 69.5 Å³ per formula unit, formation energy -3.42 eV per formula unit

Sr2Pd
Space group Pnma (No. 62), 12 atoms in the conventional cell
Cell: a = 8.302 Å, b = 4.744 Å, c = 9.798 Å
Sr ×4 at 0.8511 0.7500 0.9327
Sr ×4 at 0.9796 0.7500 0.3316
Pd ×4 at 0.2384 0.7500 0.8775
Volume 96.5 Å³ per formula unit, formation energy -1.15 eV per formula unit